Crystal structures (calculated, ±1.2 kcal/mol per atom)

### MgPd2Hg
Space group Fm-3m (No. 225), 16 atoms in the conventional cell
Cell: a = 6.365 Å
Mg ×4 at 0.0000 0.5000 0.5000; neighbours 8 Pd at 2.76 Å, 6 Hg at 3.18 Å
Hg ×4 at 0.5000 0.0000 0.0000; neighbours 8 Pd at 2.76 Å, 6 Mg at 3.18 Å
Pd ×8 at 0.7500 0.2500 0.7500; neighbours 4 Mg at 2.76 Å, 4 Hg at 2.76 Å, 6 Pd at 3.18 Å
Volume 64.5 Å³ per formula unit, formation energy -53 kcal/mol

---

### Mg2PdHg
Space group P4/mmm (No. 123), 4 atoms in the conventional cell
Cell: a = 4.537 Å, c = 3.376 Å
Mg ×2 at 0.5000 0.0000 0.5000; neighbours 4 Pd at 2.83 Å, 4 Hg at 2.83 Å, 6 Mg at 3.21–3.38 Å
Hg ×1 at 0.0000 0.0000 0.0000; neighbours 8 Mg at 2.83 Å, 4 Pd at 3.21 Å
Pd ×1 at 0.5000 0.5000 0.0000; neighbours 8 Mg at 2.83 Å, 4 Hg at 3.21 Å, 2 Pd at 3.38 Å
Volume 69.5 Å³ per formula unit, formation energy -46 kcal/mol

* * *

Crystal structures (±5 kJ/mol per atom)

Mg2PtHg
Space group Amm2 (No. 38), 8 atoms in the conventional cell
Cell: a = 4.483 Å, b = 3.026 Å, c = 10.570 Å
Mg ×2 at 0.0000 0.0000 0.9638
Mg ×2 at 0.5000 0.5000 0.7804
Hg ×2 at 0.5000 0.5000 0.0466
Pt ×2 at 0.0000 0.0000 0.7080
Volume 71.7 Å³ per formula unit, formation energy -180 kJ/mol

Mg2RhHg
Space group I4/mmm (No. 139), 8 atoms in the conventional cell
Cell: a = 4.249 Å, c = 7.392 Å
Mg ×4 at 0.5000 0.0000 0.2500
Hg ×2 at 0.5000 0.5000 0.0000
Rh ×2 at 0.5000 0.5000 0.5000
Volume 66.7 Å³ per formula unit, formation energy -135 kJ/mol

MgScHg2
Space group Fm-3m (No. 225), 16 atoms in the conventional cell
Cell: a = 6.840 Å
Mg ×4 at 0.0000 0.0000 0.0000
Sc ×4 at 0.0000 0.5000 0.0000
Hg ×8 at 0.2500 0.7500 0.2500
Volume 80.0 Å³ per formula unit, formation energy -194 kJ/mol

MgSc2Hg
Space group Fm-3m (No. 225), 16 atoms in the conventional cell
Cell: a = 6.997 Å
Mg ×4 at 0.0000 0.0000 0.5000
Sc ×8 at 0.7500 0.2500 0.2500
Hg ×4 at 0.0000 0.0000 0.0000
Volume 85.6 Å³ per formula unit, formation energy -120 kJ/mol

MgSmHg2
Space group Fm-3m (No. 225), 16 atoms in the conventional cell
Cell: a = 7.142 Å
Sm ×4 at 0.0000 0.0000 0.0000
Mg ×4 at 0.5000 0.5000 0.5000
Hg ×8 at 0.2500 0.2500 0.2500
Volume 91.1 Å³ per formula unit, formation energy -227 kJ/mol

SrMgHg2
Space group Fm-3m (No. 225), 16 atoms in the conventional cell
Cell: a = 7.387 Å
Sr ×4 at 0.5000 0.5000 0.0000
Mg ×4 at 0.5000 0.0000 0.0000
Hg ×8 at 0.2500 0.2500 0.2500
Volume 100.8 Å³ per formula unit, formation energy -173 kJ/mol

MgHg4Te5
Space group I-4m2 (No. 119), 20 atoms in the conventional cell
Cell: a = 4.570 Å, c = 32.099 Å
Mg ×2 at 0.5000 0.5000 0.0000
Hg ×4 at 0.5000 0.5000 0.4008
Hg ×4 at 0.0000 0.0000 0.3003
Te ×2 at 0.5000 0.0000 0.2500
Te ×4 at 0.0000 0.5000 0.1495
Te ×4 at 0.5000 0.0000 0.0485
Volume 335.1 Å³ per formula unit, formation energy -356 kJ/mol

MgYHg2
Space group Fm-3m (No. 225), 16 atoms in the conventional cell
Cell: a = 7.056 Å
Y ×4 at 0.0000 0.0000 0.5000
Mg ×4 at 0.0000 0.0000 0.0000
Hg ×8 at 0.7500 0.2500 0.2500
Volume 87.8 Å³ per formula unit, formation energy -229 kJ/mol